Crystal structure (calculated, ±0.03 eV per atom)

### K3LaP2O8
Space group P2_1/m (No. 11), 28 atoms in the conventional cell
Cell: a = 7.442 Å, b = 5.622 Å, c = 9.598 Å, β = 90.81 °
K ×2 at 0.2992 0.2500 0.9163
K ×2 at 0.8617 0.2500 0.5962
K ×2 at 0.0104 0.2500 0.1901
La ×2 at 0.5090 0.2500 0.2934
P ×2 at 0.2955 0.2500 0.5747
P ×2 at 0.2607 0.7500 0.0842
O ×2 at 0.5020 0.2500 0.5618
O ×2 at 0.2151 0.2500 0.4257
O ×4 at 0.2353 0.0260 0.6532
O ×4 at 0.3411 0.9731 0.1558
O ×2 at 0.3158 0.7500 0.9298
O ×2 at 0.0578 0.7500 0.0995
Volume 200.7 Å³ per formula unit, formation energy -41.00 eV per formula unit